K3Se2O8 polymorphs (computed, ±7 meV/atom)

1) C2/m, 243.5 Å³ per formula unit, relative energy 58 meV/atom; a = 12.545 Å, b = 6.093 Å, c = 6.593 Å, β = 104.9 °
   K (0.723, 0.000, 0.741): 8 O at 2.65–3.07 Å
   K (0.000, 0.000, 0.500): 6 O at 2.70–3.02 Å
   Se (0.649, 0.000, 0.220): 4 O at 1.62–1.69 Å
   O (0.725, 0.500, 0.805): 1 Se at 1.64 Å, 4 K at 2.90–3.07 Å
   O (0.876, 0.281, 0.659): 1 Se at 1.62 Å, 3 K at 2.70–2.93 Å
   O (0.576, 0.000, 0.966): 1 Se at 1.69 Å, 1 K at 2.65 Å

2) C2/c, 208.1 Å³ per formula unit, relative energy 0 meV/atom; a = 14.574 Å, b = 5.879 Å, c = 10.000 Å, β = 103.7 °
   K (0.500, 0.260, 0.750): 10 O at 2.69–3.14 Å
   K (0.808, 0.718, 0.346): 10 O at 2.69–3.50 Å
   Se (0.889, 0.206, 0.534): 4 O at 1.62–1.71 Å
   O (0.841, 0.988, 0.590): 1 Se at 1.62 Å, 4 K at 2.69–3.22 Å
   O (0.507, 0.652, 0.561): 1 Se at 1.71 Å, 3 K at 2.75–3.14 Å
   O (0.848, 0.244, 0.369): 1 Se at 1.63 Å, 4 K at 2.74–3.14 Å
   O (0.881, 0.435, 0.621): 1 Se at 1.62 Å, 4 K at 2.69–3.50 Å


Solid-state reactions, energies at 0 K

K2Se + ZnI2 ⟶ 2 KI + ZnSe   -248 ± 17 kJ/mol
3 ZnI2 + 2 ScF3 ⟶ 3 ZnF2 + 2 ScI3   637 ± 12 kJ/mol
4 GaF3 + 3 HfCl4 ⟶ 4 GaCl3 + 3 HfF4   -362 ± 20 kJ/mol
Cd3N2 + Y2Se3 ⟶ 3 CdSe + 2 YN   -349 ± 30 kJ/mol